Crystal structures (calculated, ±3 kJ/mol per atom)

### Na5Zn3ZrP3S3O24
Space group P1 (No. 1), 117 atoms in the conventional cell
Cell: a = 8.810 Å, b = 8.844 Å, c = 21.704 Å, α = 89.42 °, β = 89.66 °, γ = 60.19 °
Na: neighbours 5 to 9 O at 2.22–3.04 Å
Zr: neighbours 6 O at 1.96–2.19 Å
Zn: neighbours 5 to 6 O at 1.91–2.30 Å
P: neighbours 4 O at 1.50–1.59 Å
S: neighbours 4 O at 1.44–1.50 Å
O: neighbours 0 to 1 S at 1.44–1.50 Å, 0 to 1 Zn at 1.91–2.30 Å, 0 to 3 Na at 2.22–3.04 Å, 0 to 1 P at 1.50–1.59 Å, 0 to 1 Zr at 1.96–2.19 Å
Volume 489.1 Å³ per formula unit, formation energy -8536 kJ/mol

### NaZnZr3P3S3O24
Space group P1 (No. 1), 105 atoms in the conventional cell
Cell: a = 8.760 Å, b = 8.784 Å, c = 22.478 Å, α = 90.01 °, β = 90.16 °, γ = 119.90 °
Na: neighbours 6 O at 2.33–2.77 Å
Zr: neighbours 6 O at 1.97–2.17 Å
Zn: neighbours 6 O at 1.93–2.30 Å
P: neighbours 4 O at 1.49–1.55 Å
S: neighbours 4 O at 1.43–1.49 Å
O: neighbours 0 to 1 S at 1.43–1.49 Å, 0 to 1 Zr at 1.97–2.17 Å, 0 to 1 P at 1.49–1.55 Å, 0 to 1 Zn at 1.93–2.30 Å, 0 to 1 Na at 2.33–2.77 Å
Volume 499.8 Å³ per formula unit, formation energy -8530 kJ/mol

### Na5Zn2Zr2P5SO24
Space group P1 (No. 1), 117 atoms in the conventional cell
Cell: a = 8.882 Å, b = 8.887 Å, c = 21.824 Å, α = 89.79 °, β = 89.96 °, γ = 60.04 °
Na: neighbours 6 to 9 O at 2.28–3.05 Å
Zr: neighbours 6 O at 1.97–2.23 Å
Zn: neighbours 4 to 6 O at 1.95–2.34 Å
P: neighbours 4 O at 1.49–1.58 Å
S: neighbours 4 O at 1.44–1.51 Å
O: neighbours 0 to 1 S at 1.44–1.51 Å, 0 to 1 Zn at 1.95–2.34 Å, 0 to 3 Na at 2.28–3.05 Å, 0 to 1 P at 1.49–1.58 Å, 0 to 1 Zr at 1.97–2.23 Å
Volume 497.5 Å³ per formula unit, formation energy -9788 kJ/mol

* * *

Crystal structure (±0.03 eV/atom)

Na4Zn3ZrP2S4O24
Space group P1 (No. 1), 114 atoms in the conventional cell
Cell: a = 8.750 Å, b = 8.758 Å, c = 21.851 Å, α = 90.34 °, β = 90.18 °, γ = 119.86 °
Na: neighbours 6 to 9 O at 2.26–3.04 Å
Zr: neighbours 6 O at 2.00–2.15 Å
Zn: neighbours 4 to 6 O at 1.94–2.31 Å
P: neighbours 4 O at 1.49–1.58 Å
S: neighbours 4 O at 1.44–1.51 Å
O: neighbours 0 to 1 S at 1.44–1.51 Å, 0 to 1 Zn at 1.94–2.31 Å, 0 to 3 Na at 2.26–3.04 Å, 0 to 1 P at 1.49–1.58 Å, 0 to 1 Zr at 2.00–2.15 Å
Volume 484.0 Å³ per formula unit, formation energy -2.159 eV/atom